## NaGa polymorphs (calculated, ±7 meV/atom)

a) C2/m, 47.0 Å³ per formula unit, energy above the lowest 74 meV/atom
   Na: 4 Na at 3.09–3.29 Å, 9 Ga at 3.17–3.49 Å
   Ga: 2 Ga at 2.47 Å, 9 Na at 3.17–3.49 Å
b) R-3m, 46.5 Å³ per formula unit, energy above the lowest 0 meV/atom
   Na: 6 Ga at 3.10–3.11 Å, 4 Na at 3.22–3.46 Å
   Ga: 3 Ga at 2.58 Å, 6 Na at 3.10–3.11 Å

---

## NaGaH8N4 polymorphs

A) P2_1, 140.0 Å³ per formula unit, relative energy 0 meV/atom; a = 7.283 Å, b = 5.831 Å, c = 13.237 Å, β = 94.7 °
   Na: 4 N at 2.39–2.49 Å
   Ga: 4 N at 1.91 Å
   H: 1 N at 1.01 Å
   N: 2 H at 1.01 Å, 1 Ga at 1.91 Å, 1 Na at 2.39–2.49 Å
B) P2_1, 146.6 Å³ per formula unit, relative energy 210 meV/atom; a = 5.854 Å, b = 5.469 Å, c = 18.329 Å, β = 92.4 °
   Na: 3 N at 2.30–2.49 Å
   Ga: 4 N at 1.88–2.06 Å
   H: 0 to 1 N at 1.02–1.05 Å
   N: 1 to 3 H at 1.02–1.05 Å, 0 to 2 Ga at 1.88–2.06 Å, 0 to 1 N at 1.25 Å, 0 to 2 Na at 2.30–2.49 Å

---

## NaGaO2 polymorphs (±3 kJ/mol)

A) Pna2_1, 52.0 Å³ per formula unit, relative energy 0.0 kJ/mol; a = 5.509 Å, b = 7.157 Å, c = 5.278 Å
   Na (0.068, 0.622, 0.015): 5 O at 2.27–3.01 Å
   Ga (0.064, 0.126, 1.000): 4 O at 1.83–1.85 Å
   O (0.460, 0.589, 0.154): 2 Ga at 1.83 Å, 2 Na at 2.27–2.29 Å
   O (0.887, 0.336, 0.081): 2 Ga at 1.84 Å, 3 Na at 2.30–3.01 Å
B) Pbca, 51.5 Å³ per formula unit, relative energy 3.7 kJ/mol; a = 5.295 Å, b = 10.588 Å, c = 14.701 Å
   Na (0.780, 0.483, 0.937): 4 O at 2.27–2.36 Å
   Na (0.686, 0.726, 0.310): 4 O at 2.30–2.39 Å
   Ga (0.694, 0.722, 0.062): 4 O at 1.84–1.85 Å
   Ga (0.304, 0.525, 0.813): 4 O at 1.84 Å
   O (0.777, 0.804, 0.168): 2 Ga at 1.84 Å, 2 Na at 2.30–2.34 Å
   O (0.635, 0.020, 0.291): 2 Ga at 1.84 Å, 2 Na at 2.28–2.39 Å
   O (0.292, 0.944, 0.918): 2 Ga at 1.84–1.85 Å, 2 Na at 2.27–2.33 Å
   O (0.849, 0.729, 0.456): 2 Ga at 1.84 Å, 2 Na at 2.31–2.36 Å

---

## NaGdTiO4 polymorphs (±1.1 kcal/mol)

1) P4/nmm, 86.9 Å³ per formula unit, relative energy 1.2 kcal/mol; a = 3.696 Å, c = 12.725 Å; origin choice 2
   Na (0.250, 0.250, 0.584): 9 O at 2.28–3.02 Å
   Gd (0.750, 0.750, 0.107): 9 O at 2.22–2.66 Å
   Ti (0.250, 0.250, 0.267): 6 O at 1.75–2.53 Å
   O (0.750, 0.750, 0.932): 5 Gd at 2.22–2.66 Å, 1 Ti at 2.53 Å
   O (0.750, 0.750, 0.596): 1 Ti at 1.75 Å, 5 Na at 2.28–2.62 Å
   O (0.750, 0.250, 0.229): 2 Ti at 1.91 Å, 2 Gd at 2.41 Å, 2 Na at 3.02 Å

2) Pbcm, 87.5 Å³ per formula unit, relative energy 0.0 kcal/mol; a = 12.464 Å, b = 5.349 Å, c = 5.249 Å
   Na (0.914, 0.497, 0.750): 7 O at 2.28–2.88 Å
   Gd (0.608, 0.480, 0.750): 9 O at 2.22–3.13 Å
   Ti (0.234, 0.493, 0.750): 6 O at 1.74–2.50 Å
   O (0.283, 0.250, 0.000): 2 Ti at 1.94 Å, 2 Gd at 2.38 Å
   O (0.743, 0.250, 0.000): 2 Ti at 1.92 Å, 2 Gd at 2.47 Å, 2 Na at 2.83 Å
   O (0.432, 0.557, 0.750): 5 Gd at 2.22–3.13 Å, 1 Ti at 2.50 Å
   O (0.095, 0.459, 0.750): 1 Ti at 1.74 Å, 5 Na at 2.28–2.88 Å

---

## NaGeSbO5 polymorphs (±5 kJ/mol)

A) C2/c, 96.9 Å³ per formula unit, relative energy 0.0 kJ/mol
   Na: 7 O at 2.26–2.69 Å
   Ge: 4 O at 1.74 Å
   Sb: 6 O at 1.93–1.98 Å
   O: 1 to 2 Sb at 1.93–1.98 Å, 1 to 2 Na at 2.26–2.69 Å, 0 to 1 Ge at 1.74 Å

B) Pna2_1, 110.3 Å³ per formula unit, relative energy 30.2 kJ/mol
   Na: 6 O at 2.39–2.87 Å
   Ge: 4 O at 1.73–1.75 Å
   Sb: 6 O at 1.93–2.00 Å
   O: 1 to 2 Sb at 1.93–2.00 Å, 0 to 2 Na at 2.39–2.87 Å, 0 to 1 Ge at 1.73–1.75 Å

---

## NaH2BrO5 polymorphs (±7 meV/atom)

A) Cc, 103.0 Å³ per formula unit, relative energy 0 meV/atom
   Na: 7 O at 2.30–3.02 Å
   H: 1 O at 0.97 Å
   Br: 4 O at 1.63–2.07 Å
   O: 0 to 1 H at 0.97 Å, 0 to 1 O at 1.45 Å, 1 to 2 Na at 2.30–3.02 Å, 0 to 1 Br at 1.63–2.07 Å

B) C2, 108.1 Å³ per formula unit, relative energy 1 meV/atom
   Na: 6 O at 2.31–2.60 Å
   H: 1 O at 0.97–0.99 Å
   Br: 4 O at 1.62–2.07 Å
   O: 0 to 1 H at 0.97–0.99 Å, 0 to 1 O at 1.45 Å, 1 to 2 Na at 2.31–2.60 Å, 0 to 1 Br at 1.62–2.07 Å